Crystal structures of Ta2H (calculated, from a machine-learned potential, ±0.5 kcal/mol)

1) C2/m, 37.9 Å³ per formula unit, energy above the lowest 5.3 kcal/mol; a = 4.835 Å, b = 3.243 Å, c = 4.863 Å, β = 96.5 °
   Ta (0.767, 0.000, 0.238): 3 H at 1.91–2.28 Å, 2 Ta at 2.82 Å
   H (0.500, 0.000, 0.500): 6 Ta at 1.91–2.28 Å

2) C222, 38.4 Å³ per formula unit, energy above the lowest 0.0 kcal/mol; a = 3.418 Å, b = 4.728 Å, c = 4.758 Å
   Ta (0.750, 0.250, 0.764): 2 H at 1.92 Å, 2 Ta at 2.83 Å
   H (0.500, 0.000, 0.500): 4 Ta at 1.92 Å

3) P-4m2, 38.5 Å³ per formula unit, energy above the lowest 3.2 kcal/mol; a = 3.360 Å, c = 3.406 Å
   Ta (0.000, 0.500, 0.759): 2 H at 1.90 Å, 4 Ta at 2.89 Å
   H (0.000, 0.000, 0.500): 4 Ta at 1.90 Å

* * *

Crystal structures of Ta2H4O7 (±8 kJ/mol)

a) Cc, 147.1 Å³ per formula unit, energy above the lowest 36.4 kJ/mol
   Ta: 6 O at 1.84–2.12 Å
   H: 1 O at 0.97–1.00 Å
   O: 0 to 2 Ta at 1.84–2.12 Å, 0 to 2 H at 0.97–1.00 Å

b) P1, 147.3 Å³ per formula unit, energy above the lowest 0.0 kJ/mol
   Ta: 6 O at 1.83–2.15 Å
   H: 1 O at 0.96–0.98 Å
   O: 0 to 2 Ta at 1.83–2.15 Å, 0 to 2 H at 0.96–0.98 Å

c) Cc, 147.1 Å³ per formula unit, energy above the lowest 24.9 kJ/mol
   Ta: 6 O at 1.85–2.12 Å
   H: 1 O at 0.96–0.99 Å
   O: 0 to 2 Ta at 1.85–2.12 Å, 0 to 2 H at 0.96–0.99 Å